## Crystal structures (computed, from a machine-learned potential, ±0.7 kcal/mol per atom)

### LiV2Si2O8
Space group Cm (No. 8), 26 atoms in the conventional cell
Cell: a = 7.950 Å, b = 5.354 Å, c = 6.135 Å, β = 90.02 °
Li ×2 at 0.3264 0.0000 0.4993; neighbours 4 O at 1.86–2.06 Å
V ×2 at 0.9947 0.0000 0.7641; neighbours 6 O at 1.75–2.09 Å
V ×2 at 0.9987 0.0000 0.2473; neighbours 6 O at 1.88–2.12 Å
Si ×2 at 0.3512 0.0000 0.9988; neighbours 4 O at 1.60–1.65 Å
Si ×2 at 0.6511 0.0000 0.4961; neighbours 4 O at 1.58–1.64 Å
O ×2 at 0.2413 0.0000 0.2170; neighbours 1 Si at 1.60 Å, 1 Li at 1.86 Å, 1 V at 1.94 Å
O ×2 at 0.2307 0.0000 0.7837; neighbours 1 Si at 1.63 Å, 1 V at 1.88 Å, 1 Li at 1.90 Å
O ×4 at 0.4717 0.2511 0.9930; neighbours 1 Si at 1.65 Å, 2 V at 1.94–2.06 Å
O ×4 at 0.5269 0.2448 0.5087; neighbours 1 Si at 1.64 Å, 1 Li at 2.06 Å, 2 V at 2.09–2.12 Å
O ×2 at 0.7644 0.0000 0.2847; neighbours 1 Si at 1.58 Å, 1 V at 1.88 Å
O ×2 at 0.7789 0.0000 0.7056; neighbours 1 Si at 1.64 Å, 1 V at 1.75 Å
Volume 130.6 Å³ per formula unit, formation energy -826 kcal/mol

### LiVSiO4
Space group P-1 (No. 2), 28 atoms in the conventional cell
Cell: a = 5.521 Å, b = 6.277 Å, c = 9.158 Å, α = 76.18 °, β = 80.33 °, γ = 73.44 °
Li ×2 at 0.8148 0.3803 0.8515; neighbours 4 O at 2.09–2.26 Å
Li ×2 at 0.3143 0.4257 0.7847; neighbours 3 O at 1.99–2.03 Å
V ×2 at 0.2910 0.9270 0.7940; neighbours 6 O at 1.94–2.16 Å
V ×2 at 0.7845 0.1635 0.5742; neighbours 6 O at 1.90–2.13 Å
Si ×2 at 0.8361 0.8266 0.9036; neighbours 4 O at 1.60–1.66 Å
Si ×2 at 0.6799 0.7089 0.5369; neighbours 4 O at 1.59–1.66 Å
O ×2 at 0.6405 0.7234 0.8491; neighbours 1 Si at 1.60 Å, 1 V at 2.06 Å, 1 Li at 2.09 Å
O ×2 at 0.1374 0.6764 0.9005; neighbours 1 Si at 1.66 Å, 1 V at 1.97 Å, 2 Li at 2.03–2.26 Å
O ×2 at 0.2498 0.1399 0.9243; neighbours 1 Si at 1.61 Å, 1 V at 1.94 Å, 1 Li at 2.02 Å
O ×2 at 0.8853 0.0593 0.7868; neighbours 1 Si at 1.65 Å, 2 V at 2.02–2.16 Å, 1 Li at 2.15 Å
O ×2 at 0.8774 0.8444 0.5545; neighbours 1 Si at 1.61 Å, 2 V at 1.97–2.03 Å
O ×2 at 0.3817 0.7835 0.6129; neighbours 1 Si at 1.66 Å, 2 V at 1.99 Å
O ×2 at 0.7799 0.4488 0.6123; neighbours 1 Si at 1.59 Å, 1 V at 1.90 Å, 1 Li at 2.16 Å
O ×2 at 0.3871 0.2181 0.6402; neighbours 1 Si at 1.65 Å, 1 Li at 1.99 Å, 2 V at 2.13–2.16 Å
Volume 73.4 Å³ per formula unit, formation energy -440 kcal/mol

### LiVSiO4
Space group P2_1/c (No. 14), 56 atoms in the conventional cell
Cell: a = 5.500 Å, b = 10.312 Å, c = 10.356 Å, β = 91.64 °
Li ×4 at 0.5998 0.1550 0.2708; neighbours 5 O at 2.02–2.31 Å
Li ×4 at 0.8808 0.6186 0.0849; neighbours 4 O at 2.00–2.12 Å
V ×4 at 0.6497 0.8700 0.0229; neighbours 6 O at 1.93–2.15 Å
V ×4 at 0.8408 0.4134 0.2666; neighbours 6 O at 1.87–2.21 Å
Si ×4 at 0.6159 0.9071 0.3371; neighbours 4 O at 1.61–1.68 Å
Si ×4 at 0.9034 0.1485 0.0702; neighbours 4 O at 1.58–1.65 Å
O ×4 at 0.6355 0.8027 0.4525; neighbours 1 Si at 1.61 Å, 1 V at 1.93 Å, 1 Li at 2.06 Å
O ×4 at 0.6143 0.5088 0.1532; neighbours 1 Si at 1.65 Å, 1 V at 1.95 Å, 2 Li at 2.00–2.08 Å
O ×4 at 0.5263 0.8356 0.1979; neighbours 1 Si at 1.68 Å, 2 V at 1.99–2.21 Å, 1 Li at 2.02 Å
O ×4 at 0.6545 0.0638 0.0704; neighbours 1 Si at 1.62 Å, 2 V at 2.03–2.06 Å, 1 Li at 2.31 Å
O ×4 at 0.8609 0.2612 0.1701; neighbours 1 Si at 1.58 Å, 1 V at 1.87 Å, 1 Li at 2.11 Å
O ×4 at 0.8628 0.9916 0.3242; neighbours 1 Si at 1.62 Å, 1 V at 2.07 Å, 2 Li at 2.12–2.28 Å
O ×4 at 0.8562 0.5652 0.3844; neighbours 1 Si at 1.63 Å, 2 V at 1.97 Å
O ×4 at 0.9861 0.3116 0.4239; neighbours 1 Si at 1.65 Å, 2 V at 2.08–2.15 Å, 1 Li at 2.12 Å
Volume 73.4 Å³ per formula unit, formation energy -444 kcal/mol

### Li6VSi2O8
Space group P1 (No. 1), 34 atoms in the conventional cell
Cell: a = 4.978 Å, b = 5.886 Å, c = 10.860 Å, α = 96.81 °, β = 90.11 °, γ = 90.53 °
Li ×1 at 0.1646 0.0348 0.5948; neighbours 4 O at 1.82–1.95 Å
Li ×1 at 0.1955 0.3199 0.8199; neighbours 4 O at 1.84–1.99 Å
Li ×1 at 0.3448 0.2129 0.3159; neighbours 4 O at 1.83–2.02 Å
Li ×1 at 0.9926 0.2388 0.4412; neighbours 5 O at 2.01–2.29 Å
Li ×1 at 0.3188 0.4138 0.0887; neighbours 4 O at 1.87–2.38 Å
Li ×1 at 0.1587 0.5084 0.5952; neighbours 4 O at 1.83–1.96 Å
Li ×1 at 0.6559 0.4873 0.4057; neighbours 4 O at 1.83–1.95 Å
Li ×1 at 0.8536 0.7950 0.6794; neighbours 4 O at 1.82–2.00 Å
Li ×1 at 0.6823 0.6766 0.1925; neighbours 4 O at 1.81–2.02 Å
Li ×1 at 0.4971 0.7601 0.5559; neighbours 5 O at 1.94–2.27 Å
Li ×1 at 0.8112 0.1020 0.9067; neighbours 5 O at 1.89–2.39 Å
Li ×1 at 0.6566 0.9756 0.4057; neighbours 4 O at 1.84–1.99 Å
V ×1 at 0.2782 0.8974 0.0699; neighbours 6 O at 2.03–2.69 Å
V ×1 at 0.7864 0.6030 0.9405; neighbours 6 O at 2.05–2.68 Å
Si ×1 at 0.6691 0.2939 0.6585; neighbours 4 O at 1.61–1.65 Å
Si ×1 at 0.8276 0.1790 0.1629; neighbours 4 O at 1.62–1.68 Å
Si ×1 at 0.3372 0.8280 0.8260; neighbours 4 O at 1.61–1.70 Å
Si ×1 at 0.1632 0.7175 0.3468; neighbours 4 O at 1.61–1.65 Å
O ×1 at 0.7786 0.0541 0.5806; neighbours 1 Si at 1.65 Å, 5 Li at 1.93–2.23 Å
O ×1 at 0.7396 0.9257 0.0857; neighbours 1 Si at 1.68 Å, 2 Li at 1.99–2.34 Å, 3 V at 2.31–2.69 Å
O ×1 at 0.7177 0.2100 0.3045; neighbours 1 Si at 1.62 Å, 4 Li at 1.86–2.01 Å
O ×1 at 0.3462 0.2887 0.6646; neighbours 1 Si at 1.61 Å, 3 Li at 1.82 Å
O ×1 at 0.8015 0.3338 0.7980; neighbours 1 Si at 1.64 Å, 2 Li at 1.91–1.98 Å, 1 V at 2.08 Å
O ×1 at 0.1534 0.1883 0.1711; neighbours 1 Si at 1.62 Å, 2 Li at 1.83–1.87 Å, 1 V at 2.03 Å
O ×1 at 0.7711 0.4988 0.5778; neighbours 1 Si at 1.65 Å, 5 Li at 1.94–2.29 Å
O ×1 at 0.7222 0.3779 0.0810; neighbours 1 Si at 1.64 Å, 3 Li at 2.02–2.39 Å, 1 V at 2.16 Å
O ×1 at 0.2516 0.6252 0.9180; neighbours 1 Si at 1.70 Å, 2 Li at 1.99–2.38 Å, 3 V at 2.16–2.68 Å
O ×1 at 0.2705 0.5087 0.4225; neighbours 1 Si at 1.65 Å, 5 Li at 1.93–2.24 Å
O ×1 at 0.6627 0.8301 0.8235; neighbours 1 Si at 1.62 Å, 2 Li at 1.82–1.89 Å, 1 V at 2.05 Å
O ×1 at 0.8401 0.7183 0.3435; neighbours 1 Si at 1.61 Å, 3 Li at 1.81–1.84 Å
O ×1 at 0.2273 0.7880 0.6859; neighbours 1 Si at 1.61 Å, 4 Li at 1.84–1.94 Å
O ×1 at 0.2951 0.6857 0.2081; neighbours 1 Si at 1.64 Å, 2 Li at 1.94 Å, 1 V at 2.06 Å
O ×1 at 0.2193 0.0561 0.9068; neighbours 1 Si at 1.63 Å, 2 Li at 1.91–2.05 Å, 1 V at 2.12 Å
O ×1 at 0.2732 0.9603 0.4226; neighbours 1 Si at 1.65 Å, 5 Li at 1.92–2.27 Å
Volume 158.0 Å³ per formula unit, formation energy -1022 kcal/mol

### LiVSiO4
Space group R3 (No. 146), 126 atoms in the conventional cell
Cell: a = 13.507 Å, c = 8.545 Å
Li ×9 at 0.5305 0.7043 0.5825; neighbours 4 O at 1.82–2.06 Å
Li ×9 at 0.8262 0.9793 0.4034; neighbours 4 O at 1.85–2.07 Å
V ×9 at 0.7892 0.7316 0.2172; neighbours 6 O at 1.91–2.39 Å
V ×9 at 0.7495 0.9770 0.7136; neighbours 6 O at 1.87–2.32 Å
Si ×9 at 0.8539 0.5770 0.4221; neighbours 4 O at 1.60–1.66 Å
Si ×9 at 0.8054 0.7851 0.5922; neighbours 4 O at 1.60–1.66 Å
O ×9 at 0.5676 0.8190 0.7350; neighbours 1 Si at 1.65 Å, 1 Li at 1.89 Å, 2 V at 2.02–2.32 Å
O ×9 at 0.8055 0.5841 0.2482; neighbours 1 Si at 1.65 Å, 1 Li at 2.06 Å, 2 V at 2.10–2.13 Å
O ×9 at 0.6702 0.6948 0.6407; neighbours 1 Si at 1.66 Å, 2 V at 1.93–2.39 Å, 1 Li at 2.02 Å
O ×9 at 0.9767 0.6856 0.4856; neighbours 1 Si at 1.66 Å, 2 V at 2.00–2.20 Å, 1 Li at 2.07 Å
O ×9 at 0.8833 0.7729 0.7275; neighbours 1 Si at 1.63 Å, 1 Li at 1.82 Å, 1 V at 1.89 Å
O ×9 at 0.8517 0.7728 0.4235; neighbours 1 Si at 1.61 Å, 1 V at 1.91 Å, 1 Li at 1.99 Å
O ×9 at 0.8125 0.9071 0.5928; neighbours 1 Si at 1.60 Å, 1 Li at 1.85 Å, 1 V at 1.87 Å
O ×9 at 0.7972 0.8824 0.2128; neighbours 1 Si at 1.60 Å, 1 V at 1.99 Å, 1 Li at 2.00 Å
Volume 75.0 Å³ per formula unit, formation energy -443 kcal/mol

### Li2V2Si3O9
Space group P3_2 (No. 145), 96 atoms in the conventional cell
Cell: a = 9.924 Å, c = 12.220 Å
Li ×3 at 0.8222 0.3369 0.1675; neighbours 4 O at 1.94–2.20 Å
Li ×3 at 0.8564 0.0803 0.0136; neighbours 5 O at 1.86–2.47 Å
Li ×3 at 0.8286 0.3383 0.6698; neighbours 5 O at 2.05–2.34 Å
Li ×3 at 0.9781 0.5974 0.7854; neighbours 4 O at 1.90–2.05 Å
V ×3 at 0.9982 0.1813 0.4915; neighbours 6 O at 2.05–2.30 Å
V ×3 at 0.0026 0.6647 0.2380; neighbours 6 O at 2.10–2.24 Å, 1 V at 2.85 Å
V ×3 at 0.0378 0.6668 0.0041; neighbours 6 O at 2.09–2.16 Å
V ×3 at 0.1693 0.4929 0.8470; neighbours 6 O at 2.08–2.25 Å, 1 V at 2.85 Å
Si ×3 at 0.8020 0.2835 0.9188; neighbours 4 O at 1.59–1.64 Å
Si ×3 at 0.9614 0.1492 0.7689; neighbours 4 O at 1.60–1.63 Å
Si ×3 at 0.8540 0.8310 0.8851; neighbours 4 O at 1.57–1.66 Å
Si ×3 at 0.8471 0.3553 0.4277; neighbours 4 O at 1.59–1.65 Å
Si ×3 at 0.2841 0.8270 0.4495; neighbours 4 O at 1.59–1.66 Å
Si ×3 at 0.1398 0.5342 0.5810; neighbours 4 O at 1.59–1.67 Å
O ×3 at 0.7704 0.1668 0.4347; neighbours 1 Si at 1.63 Å, 3 V at 2.16–2.30 Å
O ×3 at 0.7354 0.2135 0.0361; neighbours 1 Si at 1.59 Å, 4 Li at 1.94–2.20 Å
O ×3 at 0.8618 0.1700 0.8673; neighbours 2 Si at 1.63 Å, 1 Li at 1.99 Å
O ×3 at 0.7930 0.0207 0.2093; neighbours 1 Si at 1.62 Å, 2 Li at 2.05–2.47 Å, 2 V at 2.12–2.25 Å
O ×3 at 0.7233 0.8656 0.4519; neighbours 1 Si at 1.61 Å, 3 V at 2.16–2.24 Å
O ×3 at 0.7012 0.7081 0.8153; neighbours 2 Si at 1.63–1.66 Å, 1 Li at 2.06 Å
O ×3 at 0.8875 0.1429 0.6509; neighbours 1 Si at 1.60 Å, 2 V at 2.17–2.19 Å, 1 Li at 2.30 Å
O ×3 at 0.8119 0.8755 0.9982; neighbours 1 Si at 1.57 Å, 1 Li at 1.86 Å, 1 V at 2.05 Å
O ×3 at 0.9493 0.9846 0.8044; neighbours 2 Si at 1.63–1.66 Å, 1 V at 2.25 Å, 1 Li at 2.46 Å
O ×3 at 0.7401 0.3960 0.5089; neighbours 2 Si at 1.64 Å, 2 Li at 2.20–2.34 Å
O ×3 at 0.8625 0.4368 0.3129; neighbours 1 Si at 1.59 Å, 2 Li at 1.98–2.32 Å, 1 V at 2.18 Å
O ×3 at 0.9411 0.4590 0.9093; neighbours 1 Si at 1.60 Å, 1 Li at 1.95 Å, 2 V at 2.13–2.25 Å
O ×3 at 0.0106 0.4056 0.4929; neighbours 2 Si at 1.65–1.67 Å, 1 V at 2.17 Å
O ×3 at 0.2083 0.7730 0.3312; neighbours 1 Si at 1.59 Å, 2 V at 2.09 Å
O ×3 at 0.0584 0.4956 0.6983; neighbours 1 Si at 1.60 Å, 2 Li at 1.90–2.05 Å, 1 V at 2.13 Å
O ×3 at 0.1727 0.7031 0.5408; neighbours 2 Si at 1.62 Å
O ×3 at 0.1367 0.5983 0.1311; neighbours 1 Si at 1.62 Å, 3 V at 2.12–2.20 Å
O ×3 at 0.2248 0.7124 0.9026; neighbours 1 Si at 1.59 Å, 2 V at 2.08 Å
Volume 173.7 Å³ per formula unit, formation energy -1015 kcal/mol

### Li2VSi4O10
Space group P-1 (No. 2), 34 atoms in the conventional cell
Cell: a = 6.708 Å, b = 7.404 Å, c = 9.336 Å, α = 104.98 °, β = 97.12 °, γ = 115.97 °
Li ×2 at 0.7154 0.8072 0.0482; neighbours 4 O at 1.95–2.16 Å
Li ×2 at 0.3000 0.7704 0.5551; neighbours 4 O at 1.89–2.32 Å
V ×2 at 0.2061 0.1199 0.4322; neighbours 5 O at 2.08–2.19 Å
Si ×2 at 0.9623 0.2229 0.1772; neighbours 4 O at 1.57–1.64 Å
Si ×2 at 0.9093 0.6103 0.2769; neighbours 4 O at 1.60–1.65 Å
Si ×2 at 0.4415 0.5843 0.2301; neighbours 4 O at 1.58–1.65 Å
Si ×2 at 0.2914 0.8596 0.1478; neighbours 4 O at 1.57–1.65 Å
O ×2 at 0.7629 0.0990 0.0124; neighbours 2 Si at 1.63 Å, 1 Li at 2.16 Å
O ×2 at 0.0493 0.6739 0.1540; neighbours 2 Si at 1.61–1.62 Å
O ×2 at 0.9156 0.3976 0.2957; neighbours 2 Si at 1.64 Å, 1 Li at 2.32 Å
O ×2 at 0.6457 0.5348 0.1943; neighbours 2 Si at 1.61 Å
O ×2 at 0.2094 0.3506 0.1407; neighbours 2 Si at 1.64 Å, 1 Li at 2.10 Å
O ×2 at 0.4465 0.7380 0.1293; neighbours 2 Si at 1.65 Å, 1 Li at 1.95 Å
O ×2 at 0.0153 0.8006 0.4401; neighbours 1 Si at 1.60 Å, 2 V at 2.17–2.19 Å, 1 Li at 2.20 Å
O ×2 at 0.9497 0.0385 0.2364; neighbours 1 Si at 1.57 Å, 1 Li at 1.97 Å, 1 V at 2.10 Å
O ×2 at 0.5878 0.9311 0.7047; neighbours 1 Si at 1.57 Å, 1 Li at 1.89 Å, 1 V at 2.08 Å
O ×2 at 0.5334 0.3131 0.5933; neighbours 1 Si at 1.58 Å, 1 Li at 2.02 Å, 1 V at 2.11 Å
Volume 193.7 Å³ per formula unit, formation energy -1131 kcal/mol

### Li2VSi7O16
Space group P1 (No. 1), 26 atoms in the conventional cell
Cell: a = 6.434 Å, b = 7.228 Å, c = 7.972 Å, α = 75.75 °, β = 71.33 °, γ = 80.90 °
Li ×1 at 0.6521 0.3191 0.2838; neighbours 3 O at 1.89–2.01 Å
Li ×1 at 0.9043 0.6102 0.0763; neighbours 4 O at 1.92–2.16 Å
V ×1 at 0.3402 0.7066 0.1545; neighbours 4 O at 1.59–1.97 Å
Si ×1 at 0.2602 0.2292 0.6088; neighbours 4 O at 1.59–1.65 Å
Si ×1 at 0.8771 0.5657 0.6975; neighbours 3 O at 1.60–1.64 Å, 1 Si at 2.31 Å
Si ×1 at 0.8804 0.8365 0.4722; neighbours 3 O at 1.58–1.75 Å, 2 Si at 2.31–2.44 Å
Si ×1 at 0.2092 0.2886 0.2363; neighbours 3 O at 1.62–1.70 Å
Si ×1 at 0.9343 0.9350 0.7952; neighbours 5 O at 1.64–1.76 Å
Si ×1 at 0.5494 0.2621 0.8497; neighbours 4 O at 1.58–1.63 Å
Si ×1 at 0.9190 0.0033 0.1589; neighbours 4 O at 1.57–1.80 Å, 1 Si at 2.44 Å
O ×1 at 0.1090 0.8798 0.2807; neighbours 2 Si at 1.75–1.80 Å, 1 V at 1.97 Å
O ×1 at 0.0693 0.4019 0.6421; neighbours 2 Si at 1.60 Å
O ×1 at 0.1567 0.5227 0.1819; neighbours 1 Si at 1.65 Å, 1 V at 1.84 Å, 1 Li at 2.01 Å
O ×1 at 0.1761 0.0233 0.7030; neighbours 2 Si at 1.59–1.65 Å
O ×1 at 0.4509 0.2634 0.6858; neighbours 2 Si at 1.61 Å
O ×1 at 0.9133 0.2279 0.1245; neighbours 1 Si at 1.57 Å, 1 Li at 1.89 Å
O ×1 at 0.4323 0.8126 0.9496; neighbours 1 V at 1.59 Å
O ×1 at 0.8734 0.9823 0.5933; neighbours 2 Si at 1.58–1.72 Å
O ×1 at 0.9299 0.6904 0.8228; neighbours 2 Si at 1.64–1.73 Å, 1 Li at 1.92 Å
O ×1 at 0.3754 0.2333 0.0504; neighbours 2 Si at 1.62 Å
O ×1 at 0.5586 0.5994 0.2203; neighbours 1 V at 1.67 Å, 2 Li at 2.01–2.16 Å
O ×1 at 0.3562 0.2509 0.3870; neighbours 2 Si at 1.65–1.70 Å, 1 Li at 1.91 Å
O ×1 at 0.7202 0.9177 0.3420; neighbours 2 Si at 1.64–1.66 Å
O ×1 at 0.6486 0.4689 0.8012; neighbours 2 Si at 1.61–1.63 Å
O ×1 at 0.7355 0.0945 0.8695; neighbours 2 Si at 1.58–1.64 Å
O ×1 at 0.9682 0.8749 0.0128; neighbours 2 Si at 1.59–1.76 Å, 1 Li at 1.93 Å
Volume 339.2 Å³ per formula unit, formation energy -1577 kcal/mol